Crystal structures (calculated, ±1.2 kcal/mol per atom)

CsSrB3H12
Space group P2_12_12 (No. 18), 34 atoms in the conventional cell
Cell: a = 7.740 Å, b = 8.058 Å, c = 6.021 Å
Cs ×2 at 0.0000 0.5000 0.5527; neighbours 20 H at 2.99–3.75 Å, 8 B at 3.54–4.05 Å
Sr ×2 at 0.5000 0.5000 0.0178; neighbours 14 H at 2.50–3.17 Å, 6 B at 2.89–3.01 Å
B ×4 at 0.1811 0.3187 0.0697; neighbours 4 H at 1.21 Å, 2 Sr at 2.89–2.97 Å, 2 Cs at 3.54–3.71 Å
B ×2 at 0.0000 0.0000 0.4824; neighbours 4 H at 1.22 Å, 2 Sr at 3.01 Å, 4 Cs at 3.88–4.05 Å
H ×4 at 0.1769 0.4692 0.0476; neighbours 1 B at 1.22 Å, 1 Sr at 2.52 Å, 2 Cs at 3.29–3.34 Å
H ×4 at 0.3038 0.2772 0.1852; neighbours 1 B at 1.22 Å, 1 Sr at 2.56 Å, 2 Cs at 3.13–3.69 Å
H ×4 at 0.0478 0.2771 0.1599; neighbours 1 B at 1.21 Å, 1 Sr at 2.50 Å, 1 Cs at 2.99 Å
H ×4 at 0.1960 0.2541 0.8871; neighbours 1 B at 1.22 Å, 2 Sr at 2.61–3.17 Å, 1 Cs at 3.21 Å
H ×4 at 0.8903 0.0681 0.3682; neighbours 1 B at 1.22 Å, 1 Sr at 2.53 Å, 2 Cs at 3.11–3.75 Å
H ×4 at 0.0713 0.1054 0.5962; neighbours 1 B at 1.22 Å, 1 Sr at 2.54 Å, 2 Cs at 3.24–3.54 Å
Volume 187.8 Å³ per formula unit, formation energy -175 kcal/mol

---

CsYB4H16
Space group I4_1/a (No. 88), 88 atoms in the conventional cell, origin choice 2
Cell: a = 7.427 Å, c = 18.388 Å
Cs ×4 at 0.5000 0.2500 0.8750; neighbours 20 H at 3.06–3.93 Å, 8 B at 3.65–3.84 Å
Y ×4 at 0.0000 0.7500 0.8750; neighbours 12 H at 2.28–2.31 Å, 4 B at 2.46 Å
B ×16 at 0.7435 0.6375 0.9466; neighbours 4 H at 1.19–1.24 Å, 1 Y at 2.46 Å, 2 Cs at 3.65–3.84 Å
H ×16 at 0.8835 0.5524 0.9577; neighbours 1 B at 1.23 Å, 1 Y at 2.28 Å, 1 Cs at 3.93 Å
H ×16 at 0.7761 0.7967 0.9598; neighbours 1 B at 1.23 Å, 1 Y at 2.31 Å, 1 Cs at 3.68 Å
H ×16 at 0.7143 0.6285 0.8805; neighbours 1 B at 1.24 Å, 1 Y at 2.31 Å, 1 Cs at 3.23 Å
H ×16 at 0.6204 0.5799 0.9813; neighbours 1 B at 1.19 Å, 2 Cs at 3.06–3.26 Å
Volume 253.6 Å³ per formula unit, formation energy -179 kcal/mol

---

Cs2HgB9Se9
Space group P-1 (No. 2), 42 atoms in the conventional cell
Cell: a = 9.804 Å, b = 10.676 Å, c = 11.037 Å, α = 100.20 °, β = 90.70 °, γ = 116.14 °
Cs ×2 at 0.2077 0.8303 0.9989; neighbours 9 Se at 3.52–3.93 Å
Cs ×2 at 0.8216 0.6547 0.4841; neighbours 10 Se at 3.69–4.36 Å
Hg ×2 at 0.6714 0.6764 0.9253; neighbours 4 Se at 2.53–3.27 Å
B ×2 at 0.4872 0.8371 0.4500; neighbours 5 B at 1.76–1.78 Å, 1 Se at 1.99 Å
B ×2 at 0.3367 0.8773 0.4123; neighbours 5 B at 1.77 Å, 1 Se at 1.99 Å
B ×2 at 0.5140 0.9551 0.3492; neighbours 5 B at 1.76–1.78 Å, 1 Se at 1.99 Å
B ×2 at 0.6642 0.9932 0.4621; neighbours 5 B at 1.77 Å, 1 Se at 1.99 Å
B ×2 at 0.5796 0.9393 0.5980; neighbours 5 B at 1.77 Å, 1 Se at 2.00 Å
B ×2 at 0.3793 0.8694 0.5668; neighbours 5 B at 1.76–1.78 Å, 1 Se at 1.99 Å
B ×2 at 0.2535 0.5833 0.2881; neighbours 3 Se at 1.92–1.97 Å
B ×2 at 0.4318 0.7176 0.7432; neighbours 3 Se at 1.93–1.97 Å
B ×2 at 0.7504 0.9095 0.2187; neighbours 3 Se at 1.92–1.96 Å
Se ×2 at 0.4511 0.6396 0.3769; neighbours 2 B at 1.95–1.99 Å, 2 Cs at 3.71–3.73 Å
Se ×2 at 0.1609 0.7148 0.3050; neighbours 2 B at 1.97–1.99 Å, 2 Cs at 3.76 Å
Se ×2 at 0.5509 0.8969 0.1761; neighbours 2 B at 1.95–1.99 Å, 2 Cs at 3.59–3.72 Å
Se ×2 at 0.8431 0.9772 0.3906; neighbours 2 B at 1.96–1.99 Å, 2 Cs at 3.69–3.84 Å
Se ×2 at 0.6409 0.8479 0.7167; neighbours 2 B at 1.97–2.00 Å, 1 Hg at 3.27 Å, 2 Cs at 3.93 Å
Se ×2 at 0.2557 0.7171 0.6571; neighbours 2 B at 1.96–1.99 Å, 3 Cs at 3.73–4.36 Å
Se ×2 at 0.1345 0.3949 0.1910; neighbours 1 B at 1.92 Å, 1 Hg at 2.62 Å, 2 Cs at 3.52–3.76 Å
Se ×2 at 0.8705 0.8683 0.0964; neighbours 1 B at 1.92 Å, 1 Hg at 2.57 Å, 2 Cs at 3.66–3.92 Å
Se ×2 at 0.3916 0.5884 0.8557; neighbours 1 B at 1.93 Å, 1 Hg at 2.53 Å, 2 Cs at 3.89–4.09 Å
Volume 507.7 Å³ per formula unit, formation energy -259 kcal/mol

---

Cs2K2B10O17
Space group C2/c (No. 15), 124 atoms in the conventional cell
Cell: a = 22.446 Å, b = 6.581 Å, c = 11.266 Å, β = 103.61 °
Cs ×8 at 0.0563 0.3110 0.5938; neighbours 12 O at 2.95–3.98 Å
K ×8 at 0.2290 0.4225 0.6736; neighbours 9 O at 2.58–3.12 Å
B ×8 at 0.3548 0.8505 0.1636; neighbours 4 O at 1.43–1.49 Å
B ×8 at 0.3486 0.7895 0.5760; neighbours 3 O at 1.34–1.39 Å
B ×8 at 0.0509 0.1747 0.2327; neighbours 3 O at 1.35–1.38 Å
B ×8 at 0.3318 0.5615 0.0148; neighbours 3 O at 1.36–1.39 Å
B ×8 at 0.1353 0.1821 0.1279; neighbours 4 O at 1.43–1.50 Å
O ×8 at 0.0716 0.1306 0.1320; neighbours 2 B at 1.35–1.48 Å, 3 Cs at 2.95–3.71 Å
O ×8 at 0.4220 0.1867 0.6827; neighbours 2 B at 1.36–1.49 Å, 2 Cs at 3.26–3.48 Å
O ×8 at 0.3306 0.7672 0.2600; neighbours 2 B at 1.43 Å, 2 K at 2.58–2.64 Å, 1 Cs at 3.86 Å
O ×4 at 0.5000 0.5714 0.2500; neighbours 2 B at 1.38 Å, 2 Cs at 3.48 Å
O ×8 at 0.3254 0.7596 0.0435; neighbours 2 B at 1.36–1.49 Å, 2 K at 2.69–3.12 Å, 1 Cs at 3.39 Å
O ×8 at 0.3349 0.4897 0.3992; neighbours 2 B at 1.36–1.50 Å, 2 K at 3.09 Å, 1 Cs at 3.13 Å
O ×8 at 0.1563 0.5715 0.3396; neighbours 2 B at 1.34–1.47 Å, 1 K at 2.76 Å, 1 Cs at 3.22 Å
O ×8 at 0.3667 0.1699 0.9723; neighbours 2 B at 1.35–1.48 Å, 1 K at 2.88 Å, 1 Cs at 3.12 Å
O ×8 at 0.1652 0.0905 0.8979; neighbours 2 B at 1.39 Å, 1 K at 2.90 Å, 1 Cs at 3.98 Å
Volume 404.4 Å³ per formula unit, formation energy -1934 kcal/mol